## Crystal structures (computed, ±1.2 kcal/mol per atom)

Ba2PrTiO6
Space group Fm-3m (No. 225), 40 atoms in the conventional cell
Cell: a = 8.343 Å
Ba ×8; neighbours 12 O at 2.95 Å
Pr ×4; neighbours 6 O at 2.20 Å
Ti ×4; neighbours 6 O at 1.97 Å
O ×24; neighbours 1 Ti at 1.97 Å, 1 Pr at 2.20 Å, 4 Ba at 2.95 Å
Volume 145.2 Å³ per formula unit, formation energy -768 kcal/mol

Tl5SnF9
Space group Pmc2_1 (No. 26), 30 atoms in the conventional cell
Cell: a = 7.943 Å, b = 10.973 Å, c = 6.732 Å
Tl ×4; neighbours 4 F at 2.59–2.86 Å
Tl ×2; neighbours 4 F at 2.66–2.75 Å
Tl ×4; neighbours 4 F at 2.63–2.81 Å
Sn ×2; neighbours 6 F at 1.95–1.97 Å
F ×2; neighbours 1 Sn at 1.95 Å
F ×4; neighbours 1 Sn at 1.96 Å, 1 Tl at 2.86 Å
F ×2; neighbours 4 Tl at 2.63–2.65 Å
F ×2; neighbours 5 Tl at 2.59–2.73 Å
F ×4; neighbours 1 Sn at 1.97 Å, 2 Tl at 2.75–2.81 Å
F ×2; neighbours 1 Sn at 1.96 Å
F ×2; neighbours 5 Tl at 2.62–2.71 Å
Volume 293.4 Å³ per formula unit, formation energy -723 kcal/mol

Ba2CdN2
Space group I4/mmm (No. 139), 10 atoms in the conventional cell
Cell: a = 4.141 Å, c = 13.790 Å
Ba ×4; neighbours 5 N at 2.62–2.93 Å
Cd ×2; neighbours 2 N at 2.05 Å
N ×4; neighbours 1 Cd at 2.05 Å, 5 Ba at 2.62–2.93 Å
Volume 118.3 Å³ per formula unit, formation energy -43 kcal/mol